# Crystal structures (calculated, ±0.05 eV per atom)

### LaNdNi2
Space group P2/m (No. 10), 12 atoms in the conventional cell
Cell: a = 7.007 Å, b = 3.492 Å, c = 10.495 Å, β = 90.12 °
La ×2 at 0.0007 0.5000 0.3365; neighbours 8 Ni at 3.02–3.15 Å, 7 La at 3.43–4.98 Å, 11 Nd at 3.50–4.97 Å
La ×1 at 0.5000 0.5000 0.0000; neighbours 8 Ni at 3.06 Å, 12 Nd at 3.47–4.95 Å, 6 La at 3.49–4.98 Å
Nd ×2 at 0.5012 0.5000 0.3308; neighbours 8 Ni at 2.93–3.06 Å, 11 La at 3.47–4.96 Å, 7 Nd at 3.49–4.98 Å
Nd ×1 at 0.0000 0.5000 0.0000; neighbours 8 Ni at 2.98 Å, 6 Nd at 3.49–4.93 Å, 12 La at 3.50–4.97 Å
Ni ×2 at 0.7600 0.0000 0.1651; neighbours 4 Nd at 2.98–3.06 Å, 4 La at 3.02–3.06 Å
Ni ×2 at 0.7193 0.0000 0.5011; neighbours 4 Nd at 2.93 Å, 1 Ni at 3.07 Å, 4 La at 3.13–3.15 Å
Ni ×2 at 0.7582 0.0000 0.8338; neighbours 4 Nd at 2.99–3.05 Å, 4 La at 3.02–3.06 Å
Volume 85.6 Å³ per formula unit, formation energy -0.96 eV per formula unit

### La4Nd4S4O7
Space group Cm (No. 8), 38 atoms in the conventional cell
Cell: a = 13.666 Å, b = 7.956 Å, c = 9.706 Å, β = 134.75 °
La ×2 at 0.8108 0.0000 0.8333; neighbours 4 O at 2.39–2.43 Å, 3 S at 3.01 Å
La ×2 at 0.3070 0.0000 0.8256; neighbours 3 O at 2.37–2.39 Å, 3 S at 2.99–3.01 Å
La ×4 at 0.0627 0.2443 0.3373; neighbours 3 O at 2.37–2.39 Å, 3 S at 3.00–3.03 Å
Nd ×4 at 0.4479 0.2509 0.6673; neighbours 4 O at 2.34–2.41 Å, 3 S at 2.94–2.98 Å
Nd ×2 at 0.2038 0.5000 0.1666; neighbours 3 O at 2.36 Å, 3 S at 2.90–2.94 Å
Nd ×2 at 0.6972 0.5000 0.1656; neighbours 4 O at 2.35–2.40 Å, 3 S at 2.96 Å
S ×4 at 0.7534 0.7474 0.0002; neighbours 3 Nd at 2.94–2.98 Å, 3 La at 3.01 Å
S ×2 at 0.0003 0.5000 0.4983; neighbours 3 Nd at 2.96–2.97 Å, 3 La at 3.02 Å
S ×2 at 0.0001 0.0000 0.5017; neighbours 3 Nd at 2.90–2.94 Å, 3 La at 2.99 Å
O ×2 at 0.4888 0.5000 0.8341; neighbours 3 Nd at 2.36 Å, 1 La at 2.43 Å
O ×2 at 0.4893 0.0000 0.8403; neighbours 3 Nd at 2.36–2.41 Å, 1 La at 2.39 Å
O ×4 at 0.2335 0.7452 0.3294; neighbours 3 Nd at 2.36–2.41 Å, 1 La at 2.39 Å
O ×4 at 0.2765 0.2508 0.6667; neighbours 1 Nd at 2.34 Å, 3 La at 2.37–2.39 Å
O ×2 at 0.0258 0.0000 0.1660; neighbours 1 Nd at 2.35 Å, 3 La at 2.37–2.39 Å
Volume 374.7 Å³ per formula unit, formation energy -62.37 eV per formula unit

### LaNdZn2
Space group Fm-3m (No. 225), 16 atoms in the conventional cell
Cell: a = 7.387 Å
La ×4 at 0.0000 0.5000 0.5000; neighbours 8 Zn at 3.20 Å, 6 Nd at 3.69 Å
Nd ×4 at 0.0000 0.5000 0.0000; neighbours 8 Zn at 3.20 Å, 6 La at 3.69 Å
Zn ×8 at 0.7500 0.7500 0.2500; neighbours 4 Nd at 3.20 Å, 4 La at 3.20 Å
Volume 100.8 Å³ per formula unit, formation energy -1.24 eV per formula unit
Same arrangement of atoms: PmPrZn2, CaEuGa2, CaNdHg2, CaEuHg2